## Mixtures of solids and their lowest-energy products at 0 K (computed, from a machine-learned potential)

CuF2 + Re: no products of lower energy found
TlCl3 + CaCl2: no products of lower energy found
Pm2S3 + Co: no products of lower energy found

---

SbF3 + Pt: no products of lower energy found

OsBr4 + 2 GeBr2 → Os + 2 GeBr4
Formation energies (eV): OsBr4 -0.62; GeBr2 -1.73; Os 0.00; GeBr4 -3.58.
ΔE = 1×(0.00) + 2×(-3.58) − 1×(-0.62) − 2×(-1.73) = -3.08 ± 0.2 eV

3 ReF7 + 7 Al → 3 Re + 7 AlF3
Formation energies (eV): ReF7 -15.410; Al 0.000; Re 0.000; AlF3 -15.703.
ΔE = 3×(0.000) + 7×(-15.703) − 3×(-15.410) − 7×(0.000) ≈ -63.69 ± 0.6 eV

BaBr2 + Ca: no products of lower energy found

Gd2O3 + P2O5 → 2 GdPO4
Formation energies (eV): Gd2O3 -19.061; P2O5 -15.773; GdPO4 -20.229.
ΔE = 2×(-20.229) − 1×(-19.061) − 1×(-15.773) ≈ -5.62 ± 0.2 eV

NaBr + TiBr4: no products of lower energy found

Dy2Se3 + RuSe2: no products of lower energy found

HgSe + HfSe2: no products of lower energy found

---

4 Sb2S3 + 7 Ti -> 8 Sb + Ti7S12
Formation energies (kJ/mol): Sb2S3 -147.3; Ti 0.0; Sb 0.0; Ti7S12 -2770.4.
ΔE = 8×(0.0) + 1×(-2770.4) − 4×(-147.3) − 7×(0.0) ≈ -2181 ± 90 kJ/mol

HF + EuF3: no products of lower energy found

PtO2 + 2 Sr -> Pt + 2 SrO
Formation energies (kJ/mol): PtO2 -165.6; Sr 0.0; Pt 0.0; SrO -593.2.
ΔE = 1×(0.0) + 2×(-593.2) − 1×(-165.6) − 2×(0.0) ≈ -1021 ± 10 kJ/mol

Rh2S3 + 3 Mn -> 2 Rh + 3 MnS
Formation energies (kJ/mol): Rh2S3 -280.9; Mn 0.0; Rh 0.0; MnS -218.6.
ΔE = 2×(0.0) + 3×(-218.6) − 1×(-280.9) − 3×(0.0) ≈ -375 ± 30 kJ/mol

TcF4 + Hf -> Tc + HfF4
Formation energies (kJ/mol): TcF4 -981; Hf 0; Tc 0; HfF4 -1941.
ΔE = 1×(0) + 1×(-1941) − 1×(-981) − 1×(0) = -960 ± 11 kJ/mol

CdF2 + Tl: no products of lower energy found

Al2Te3 + ZnTe -> ZnAl2Te4
Formation energies (kJ/mol): Al2Te3 -272.78; ZnTe -117.17; ZnAl2Te4 -409.47.
ΔE = 1×(-409.47) − 1×(-272.78) − 1×(-117.17) ≈ -20 ± 20 kJ/mol

6 ZrBr4 + 8 Eu -> 8 EuBr2 + 5 ZrBr + ZrBr3
Formation energies (kJ/mol): ZrBr4 -696.9; Eu 0.0; EuBr2 -699.4; ZrBr -225.6; ZrBr3 -604.3.
ΔE = 8×(-699.4) + 5×(-225.6) + 1×(-604.3) − 6×(-696.9) − 8×(0.0) ≈ -3146 ± 70 kJ/mol

---

SrF2 + Rb: no products of lower energy found
MnSe + NiSe: no products of lower energy found
2 NiS + Th → 2 Ni + ThS2   -116 ± 10 kcal/mol
TbF3 + Ce → Tb + CeF3   -3 ± 2 kcal/mol
NdF3 + Ta: no products of lower energy found
5 AsF3 + 3 Nb → 5 As + 3 NbF5   -274 ± 10 kcal/mol
CdO + Ca → Cd + CaO   -90 ± 1.4 kcal/mol
CrCl3 + Ac → Cr + AcCl3   -133 ± 2 kcal/mol